Relaxed crystal structures (computed, ±0.7 kcal/mol per atom)

BaCu2AlO5
Space group Pm (No. 6), 9 atoms in the conventional cell
Cell: a = 3.461 Å, b = 3.741 Å, c = 8.662 Å, β = 98.10 °
Ba ×1 at 0.3991 0.5000 0.9951; neighbours 9 O at 2.65–3.38 Å
Al ×1 at 0.7128 0.5000 0.4612; neighbours 5 O at 1.80–1.93 Å
Cu ×1 at 0.1852 0.0000 0.2977; neighbours 5 O at 1.88–2.31 Å
Cu ×1 at 0.8041 0.0000 0.7114; neighbours 5 O at 1.82–2.29 Å
O ×1 at 0.1784 0.5000 0.3627; neighbours 2 Al at 1.92 Å, 2 Cu at 1.95 Å, 1 Ba at 3.38 Å
O ×1 at 0.6778 0.0000 0.4448; neighbours 2 Al at 1.88 Å, 3 Cu at 1.98–2.31 Å
O ×1 at 0.7942 0.5000 0.6711; neighbours 1 Al at 1.80 Å, 2 Cu at 1.90 Å, 2 Ba at 3.26–3.29 Å
O ×1 at 0.3266 0.0000 0.7764; neighbours 2 Cu at 1.82 Å, 2 Ba at 2.65 Å
O ×1 at 0.9220 0.0000 0.0918; neighbours 1 Cu at 1.88 Å, 4 Ba at 2.66–2.71 Å
Volume 111.0 Å³ per formula unit, formation energy -377 kcal/mol

Ba2Cu3AlO8
Space group P2 (No. 3), 14 atoms in the conventional cell
Cell: a = 3.915 Å, b = 3.872 Å, c = 10.988 Å, β = 96.65 °
Ba ×2 at 0.0582 0.5041 0.1799; neighbours 12 O at 2.75–3.14 Å
Al ×1 at 0.0000 0.3842 0.5000; neighbours 4 O at 1.77–1.86 Å
Cu ×2 at 0.6058 0.9972 0.3645; neighbours 5 O at 1.93–2.07 Å
Cu ×1 at 0.5000 0.0034 0.0000; neighbours 6 O at 1.91–1.96 Å
O ×2 at 0.1280 0.0428 0.3950; neighbours 1 Al at 1.86 Å, 2 Cu at 1.95–2.04 Å, 2 Ba at 2.95–3.14 Å
O ×2 at 0.6580 0.5042 0.3877; neighbours 1 Al at 1.77 Å, 2 Cu at 1.93–1.99 Å, 2 Ba at 2.91–3.08 Å
O ×1 at 0.5000 0.5039 0.0000; neighbours 2 Cu at 1.93 Å, 4 Ba at 2.77 Å
O ×2 at 0.5555 0.0030 0.1751; neighbours 2 Cu at 1.91–2.07 Å, 4 Ba at 2.75 Å
O ×1 at 0.0000 0.0064 0.0000; neighbours 2 Cu at 1.96 Å, 4 Ba at 2.75 Å
Volume 165.5 Å³ per formula unit, formation energy -538 kcal/mol

Ba6Cu8Sm3AlO20
Space group P-1 (No. 2), 38 atoms in the conventional cell
Cell: a = 5.486 Å, b = 8.600 Å, c = 12.370 Å, α = 74.05 °, β = 77.53 °, γ = 72.91 °
Ba ×2 at 0.9362 0.4362 0.1910; neighbours 10 O at 2.78–3.02 Å
Ba ×2 at 0.6105 0.1055 0.1932; neighbours 9 O at 2.70–2.93 Å
Ba ×2 at 0.2608 0.7654 0.1936; neighbours 9 O at 2.70–2.92 Å
Sm ×2 at 0.8337 0.3336 0.4993; neighbours 8 O at 2.40–2.45 Å
Sm ×1 at 0.5000 0.0000 0.5000; neighbours 8 O at 2.40–2.45 Å
Al ×1 at 0.5000 0.5000 0.0000; neighbours 4 O at 1.80–1.83 Å
Cu ×2 at 0.7115 0.7146 0.3579; neighbours 5 O at 1.93–2.43 Å
Cu ×2 at 0.3813 0.3812 0.3564; neighbours 5 O at 1.92–2.39 Å
Cu ×2 at 0.0499 0.0468 0.3577; neighbours 5 O at 1.93–2.43 Å
Cu ×2 at 0.8712 0.8120 0.0001; neighbours 3 O at 1.83–1.88 Å
O ×2 at 0.7523 0.7914 0.1517; neighbours 2 Cu at 1.83–2.43 Å, 4 Ba at 2.70–2.88 Å
O ×2 at 0.4481 0.4490 0.1533; neighbours 1 Al at 1.80 Å, 1 Cu at 2.39 Å, 4 Ba at 2.75–2.78 Å
O ×2 at 0.1475 0.1068 0.1513; neighbours 2 Cu at 1.83–2.43 Å, 4 Ba at 2.70–2.88 Å
O ×2 at 0.5406 0.5408 0.3763; neighbours 2 Cu at 1.92 Å, 2 Sm at 2.44 Å, 2 Ba at 2.92 Å
O ×2 at 0.2088 0.2081 0.3763; neighbours 2 Cu at 1.92 Å, 2 Sm at 2.44 Å, 2 Ba at 2.93 Å
O ×2 at 0.8746 0.8748 0.3757; neighbours 2 Cu at 1.93 Å, 2 Sm at 2.45 Å, 2 Ba at 2.90 Å
O ×2 at 0.0403 0.5426 0.3741; neighbours 2 Cu at 1.98 Å, 2 Sm at 2.41 Å, 2 Ba at 2.82–2.88 Å
O ×2 at 0.7110 0.2085 0.3729; neighbours 2 Cu at 1.97 Å, 2 Sm at 2.42 Å, 2 Ba at 2.82–2.87 Å
O ×2 at 0.3739 0.8739 0.3775; neighbours 2 Cu at 1.97 Å, 2 Sm at 2.40 Å, 2 Ba at 2.92 Å
O ×2 at 0.1990 0.6633 0.9996; neighbours 1 Al at 1.83 Å, 1 Cu at 1.88 Å, 4 Ba at 2.88–3.02 Å
Volume 530.5 Å³ per formula unit, formation energy -1971 kcal/mol


Crystal structures of BaAl2Si2 (±3 kJ/mol)

A) I4/mmm, 112.8 Å³ per formula unit, energy above the lowest 13.8 kJ/mol; a = 4.113 Å, c = 13.334 Å
   Ba (0.500, 0.500, 0.500): 8 Si at 3.44 Å, 8 Al at 3.92 Å, 4 Ba at 4.11 Å
   Al (0.500, 0.000, 0.250): 4 Si at 2.54 Å, 4 Al at 2.91 Å, 4 Ba at 3.92 Å
   Si (0.000, 0.000, 0.362): 4 Al at 2.54 Å, 4 Ba at 3.44 Å

B) Cmcm, 117.3 Å³ per formula unit, energy above the lowest 32.4 kJ/mol; a = 4.294 Å, b = 10.737 Å, c = 10.179 Å
   Ba (0.000, 0.086, 0.250): 6 Si at 3.30–3.36 Å, 10 Al at 3.62–3.84 Å, 2 Ba at 4.29 Å
   Al (0.000, 0.379, 0.466): 3 Si at 2.52–2.57 Å, 1 Al at 2.68 Å, 5 Ba at 3.62–3.84 Å
   Si (0.000, 0.200, 0.867): 1 Si at 2.39 Å, 3 Al at 2.52–2.57 Å, 3 Ba at 3.30–3.36 Å

C) Pnma, 114.9 Å³ per formula unit, energy above the lowest 0.0 kJ/mol; a = 10.067 Å, b = 4.213 Å, c = 10.837 Å
   Ba (0.748, 0.750, 0.675): 7 Si at 3.26–3.59 Å, 9 Al at 3.35–3.82 Å, 4 Ba at 4.21–5.29 Å
   Al (0.101, 0.750, 0.547): 4 Si at 2.54 Å, 4 Ba at 3.35–3.82 Å
   Al (0.042, 0.750, 0.118): 4 Si at 2.50–2.56 Å, 5 Ba at 3.65–3.79 Å
   Si (0.476, 0.750, 0.156): 4 Al at 2.53 Å, 4 Ba at 3.49–3.59 Å
   Si (0.854, 0.750, 0.959): 4 Al at 2.50–2.56 Å, 3 Ba at 3.26–3.31 Å


Crystal structures of BaAl2Si2O8 (±8 kJ/mol)

a) P-3, 187.6 Å³ per formula unit, energy above the lowest 7.2 kJ/mol; a = 5.274 Å, c = 7.790 Å
   Ba: 12 O at 2.79–3.41 Å
   Al: 4 O at 1.70–1.75 Å
   Si: 4 O at 1.58–1.63 Å
   O: 1 Si at 1.58–1.63 Å, 1 Al at 1.70–1.75 Å, 0 to 2 Ba at 2.79–3.41 Å
b) P2_1/c, 184.6 Å³ per formula unit, energy above the lowest 0.0 kJ/mol; a = 8.540 Å, b = 9.561 Å, c = 9.046 Å, β = 90.2 °
   Ba: 10 O at 2.72–3.56 Å
   Al: 4 O at 1.72–1.76 Å
   Si: 4 O at 1.60–1.63 Å
   O: 1 Si at 1.60–1.63 Å, 1 Al at 1.72–1.76 Å, 0 to 2 Ba at 2.72–3.56 Å
c) P-3m1, 190.4 Å³ per formula unit, energy above the lowest 28.1 kJ/mol; a = 5.350 Å, c = 7.682 Å
   Ba: 12 O at 3.08 Å
   Al: 4 O at 1.70–1.74 Å
   Si: 4 O at 1.59–1.62 Å
   O: 1 Si at 1.59–1.62 Å, 1 Al at 1.70–1.74 Å, 0 to 2 Ba at 3.08 Å


Crystal structures of BaAl3P2O14 (±3 kcal/mol)

A) P1, 261.1 Å³ per formula unit, energy above the lowest 0.0 kcal/mol; a = 6.859 Å, b = 7.065 Å, c = 7.331 Å, α = 91.2 °, β = 117.6 °, γ = 119.0 °
   Ba: 12 O at 2.77–3.40 Å
   Al: 6 O at 1.79–2.02 Å
   P: 4 O at 1.51–1.60 Å
   O: 0 to 2 Al at 1.79–2.02 Å, 0 to 1 Ba at 2.77–3.40 Å, 0 to 1 P at 1.51–1.60 Å, 0 to 1 O at 1.54 Å
B) C2, 258.5 Å³ per formula unit, energy above the lowest 30.9 kcal/mol; a = 12.151 Å, b = 7.022 Å, c = 7.266 Å, β = 123.5 °
   Ba: 12 O at 2.83–2.90 Å
   Al: 6 O at 1.84–2.03 Å
   P: 4 O at 1.52–1.59 Å
   O: 0 to 1 P at 1.52–1.59 Å, 0 to 2 Al at 1.84–2.03 Å, 0 to 1 Ba at 2.83–2.90 Å


Relaxed crystal structures (±5 kJ/mol per atom)

### BaAl2Si2
Space group Pnma (No. 62), 20 atoms in the conventional cell
Cell: a = 10.067 Å, b = 4.213 Å, c = 10.837 Å
Ba ×4 at 0.7475 0.7500 0.6747; neighbours 7 Si at 3.26–3.59 Å, 9 Al at 3.35–3.82 Å, 4 Ba at 4.21–5.29 Å
Al ×4 at 0.1010 0.7500 0.5474; neighbours 4 Si at 2.54 Å, 4 Ba at 3.35–3.82 Å
Al ×4 at 0.0420 0.7500 0.1184; neighbours 4 Si at 2.50–2.56 Å, 5 Ba at 3.65–3.79 Å
Si ×4 at 0.4762 0.7500 0.1564; neighbours 4 Al at 2.53 Å, 4 Ba at 3.49–3.59 Å
Si ×4 at 0.8537 0.7500 0.9592; neighbours 4 Al at 2.50–2.56 Å, 3 Ba at 3.26–3.31 Å
Volume 114.9 Å³ per formula unit, formation energy -182 kJ/mol

---

### Ba3Al2Si2
Space group Immm (No. 71), 14 atoms in the conventional cell
Cell: a = 4.288 Å, b = 5.080 Å, c = 19.757 Å
Ba ×2 at 0.0000 0.0000 0.5000; neighbours 8 Al at 3.57 Å, 4 Si at 3.67 Å, 8 Ba at 4.24–5.08 Å
Ba ×4 at 0.5000 0.0000 0.3150; neighbours 2 Al at 3.47 Å, 5 Si at 3.47–3.57 Å, 10 Ba at 4.20–5.08 Å
Al ×4 at 0.0000 0.0000 0.0653; neighbours 2 Si at 2.54 Å, 1 Al at 2.58 Å, 6 Ba at 3.47–3.57 Å
Si ×4 at 0.5000 0.0000 0.1343; neighbours 2 Al at 2.54 Å, 7 Ba at 3.47–3.67 Å
Volume 215.2 Å³ per formula unit, formation energy -303 kJ/mol

---

### BaAlSi
Space group P-6m2 (No. 187), 3 atoms in the conventional cell
Cell: a = 4.283 Å, c = 5.117 Å
Ba ×1 at 0.3333 0.6667 0.5000; neighbours 6 Al at 3.56 Å, 6 Si at 3.56 Å, 8 Ba at 4.28–5.12 Å
Al ×1 at 0.0000 0.0000 0.0000; neighbours 3 Si at 2.47 Å, 6 Ba at 3.56 Å
Si ×1 at 0.6667 0.3333 0.0000; neighbours 3 Al at 2.47 Å, 6 Ba at 3.56 Å
Volume 81.3 Å³ per formula unit, formation energy -135 kJ/mol

---

### BaAl2Si2
Space group I4/mmm (No. 139), 10 atoms in the conventional cell
Cell: a = 4.113 Å, c = 13.334 Å
Ba ×2 at 0.5000 0.5000 0.5000; neighbours 8 Si at 3.44 Å, 8 Al at 3.92 Å, 4 Ba at 4.11 Å
Al ×4 at 0.5000 0.0000 0.2500; neighbours 4 Si at 2.54 Å, 4 Al at 2.91 Å, 4 Ba at 3.92 Å
Si ×4 at 0.0000 0.0000 0.3618; neighbours 4 Al at 2.54 Å, 4 Ba at 3.44 Å
Volume 112.8 Å³ per formula unit, formation energy -168 kJ/mol
Same arrangement of atoms: BaAl2Ge2, BaMn2Sb2


Relaxed crystal structure (±0.03 eV/atom)

### Ba3Al2Si3O12
Space group Ia-3d (No. 230), 160 atoms in the conventional cell
Cell: a = 12.469 Å
Ba ×24 at 0.0000 0.2500 0.6250
Al ×16 at 0.0000 0.0000 0.5000
Si ×24 at 0.7500 0.3750 0.5000
O ×96 at 0.5361 0.1489 0.5462
Volume 242.3 Å³ per formula unit, formation energy −3.180 eV/atom
Same arrangement of atoms: Y2Sn3Si3O12, Sr3Al2Ge3O12


Crystal structures of BaMg14Al (±2 kcal/mol)

A) P-6m2, 391.7 Å³ per formula unit, energy above the lowest 7.1 kcal/mol; a = 6.568 Å, c = 10.485 Å
   Ba: 12 Mg at 3.29–3.41 Å
   Mg: 10 to 12 Mg at 3.09–3.45 Å, 0 to 2 Ba at 3.29–3.41 Å, 0 to 1 Al at 3.08 Å
   Al: 6 Mg at 3.08 Å
B) Amm2, 391.9 Å³ per formula unit, energy above the lowest 0.0 kcal/mol; a = 10.408 Å, b = 6.462 Å, c = 11.654 Å
   Ba: 2 Al at 3.27 Å, 14 Mg at 3.31–4.32 Å
   Mg: 8 to 12 Mg at 3.07–3.45 Å, 0 to 1 Al at 2.93–3.23 Å, 0 to 2 Ba at 3.31–4.32 Å
   Al: 8 Mg at 2.93–3.23 Å, 2 Ba at 3.27 Å